## Crystal structure (calculated, ±3 kJ/mol per atom)

Na3HfSi2GePO12
Space group P1 (No. 1), 80 atoms in the conventional cell
Cell: a = 8.775 Å, b = 8.968 Å, c = 12.393 Å, α = 90.11 °, β = 90.13 °, γ = 90.47 °
Na: neighbours 6 to 8 O at 2.29–3.02 Å
Hf: neighbours 6 O at 1.97–2.24 Å
Si: neighbours 4 O at 1.59–1.65 Å
Ge: neighbours 5 to 6 O at 1.75–2.11 Å
P: neighbours 4 O at 1.51–1.56 Å
O: neighbours 0 to 1 Si at 1.59–1.65 Å, 0 to 1 Hf at 1.97–2.24 Å, 0 to 3 Na at 2.29–3.02 Å, 0 to 1 Ge at 1.75–2.11 Å, 0 to 1 P at 1.51–1.56 Å
Volume 243.8 Å³ per formula unit, formation energy -5389 kJ/mol

* * *

## Crystal structure (±0.03 eV/atom)

Na7Hf2Si5Ge2PO24
Space group P1 (No. 1), 123 atoms in the conventional cell
Cell: a = 8.803 Å, b = 8.821 Å, c = 21.743 Å, α = 89.70 °, β = 89.90 °, γ = 60.19 °
Na: neighbours 6 to 8 O at 2.26–3.05 Å
Hf: neighbours 6 O at 1.95–2.25 Å
Si: neighbours 4 O at 1.60–1.66 Å
Ge: neighbours 6 O at 1.81–2.11 Å
P: neighbours 4 O at 1.52–1.55 Å
O: neighbours 0 to 1 Si at 1.60–1.66 Å, 0 to 1 Hf at 1.95–2.25 Å, 0 to 3 Na at 2.26–3.05 Å, 0 to 1 Ge at 1.81–2.11 Å, 0 to 1 P at 1.52–1.55 Å
Volume 488.3 Å³ per formula unit, formation energy -2.809 eV/atom